## Relaxed crystal structure (computed, ±0.03 eV per atom)

BaSr3Zr4O12
Space group Pm (No. 6), 20 atoms in the conventional cell
Cell: a = 5.819 Å, b = 8.221 Å, c = 5.832 Å, β = 90.20 °
Ba ×1 at 0.4959 0.5000 0.0115; neighbours 12 O at 2.67–3.34 Å
Sr ×1 at 0.0061 0.5000 0.5250; neighbours 12 O at 2.55–3.38 Å
Sr ×1 at 0.5052 0.0000 0.9725; neighbours 10 O at 2.54–3.31 Å
Sr ×1 at 0.9982 0.0000 0.4794; neighbours 12 O at 2.53–3.29 Å
Zr ×2 at 0.4997 0.7523 0.4975; neighbours 6 O at 2.07–2.11 Å
Zr ×2 at 0.0008 0.2471 0.0010; neighbours 6 O at 2.08–2.10 Å
O ×1 at 0.5675 0.5000 0.5033; neighbours 2 Zr at 2.11 Å, 2 Sr at 2.55–3.27 Å, 2 Ba at 2.90–2.99 Å
O ×1 at 0.9525 0.5000 0.9757; neighbours 2 Zr at 2.10 Å, 2 Sr at 2.65–3.22 Å, 2 Ba at 2.67–3.17 Å
O ×1 at 0.4326 0.0000 0.5029; neighbours 2 Zr at 2.07 Å, 4 Sr at 2.53–3.29 Å
O ×1 at 0.0720 0.0000 0.0277; neighbours 2 Zr at 2.08 Å, 4 Sr at 2.54–3.31 Å
O ×2 at 0.2741 0.7297 0.7746; neighbours 2 Zr at 2.08 Å, 1 Ba at 2.67 Å, 3 Sr at 2.84–3.23 Å
O ×2 at 0.2157 0.2875 0.2842; neighbours 2 Zr at 2.09 Å, 2 Sr at 2.55–2.91 Å, 1 Ba at 2.87 Å
O ×2 at 0.7192 0.2148 0.2195; neighbours 2 Zr at 2.09 Å, 3 Sr at 2.59–3.38 Å, 1 Ba at 2.94 Å
O ×2 at 0.7755 0.7907 0.7242; neighbours 2 Zr at 2.10 Å, 3 Sr at 2.59–2.98 Å, 1 Ba at 3.34 Å
Volume 279.0 Å³ per formula unit, formation energy -73.24 eV per formula unit